Mixtures of solids and their lowest-energy products at 0 K (calculated)

2 RuBr3 + 3 Mn ⟶ 2 Ru + 3 MnBr2   -873 ± 20 kJ/mol
CaF2 + InF3: no products of lower energy found
PbBr2 + NiBr2: no products of lower energy found

Crystal structures of RuCN2 (±7 meV/atom)

1) R3m, 40.5 Å³ per formula unit, relative energy 1 meV/atom
   Ru: 6 N at 2.05–2.29 Å
   C: 2 N at 1.19–1.29 Å
   N: 1 C at 1.29 Å, 3 Ru at 2.05 Å
   N: 1 C at 1.19 Å, 3 Ru at 2.29 Å
2) P6_3mc, 40.5 Å³ per formula unit, relative energy 0 meV/atom
   Ru: 6 N at 2.05–2.28 Å
   C: 2 N at 1.19–1.29 Å
   N: 1 C at 1.29 Å, 3 Ru at 2.05 Å
   N: 1 C at 1.19 Å, 3 Ru at 2.28 Å

Crystal structures of Ru2C3N6 (±7 kJ/mol)

A) C2/c, 115.8 Å³ per formula unit, energy above the lowest 0.0 kJ/mol; a = 9.314 Å, b = 5.166 Å, c = 10.128 Å, β = 108.1 °
   Ru (0.924, 0.272, 0.498): 6 N at 2.00–2.13 Å
   C (0.829, 0.585, 0.237): 2 N at 1.22 Å
   C (0.500, 0.570, 0.250): 2 N at 1.23 Å
   N (0.885, 0.565, 0.362): 1 C at 1.22 Å, 2 Ru at 2.00–2.08 Å
   N (0.528, 0.568, 0.377): 1 C at 1.23 Å, 2 Ru at 2.07–2.13 Å
   N (0.720, 0.114, 0.390): 1 C at 1.23 Å, 2 Ru at 2.04–2.09 Å

B) C2/m, 136.6 Å³ per formula unit, energy above the lowest 105.0 kJ/mol; a = 17.143 Å, b = 3.145 Å, c = 5.106 Å, β = 97.1 °
   Ru (0.173, 0.000, 0.378): 6 N at 1.89–2.17 Å
   C (0.321, 0.000, 0.137): 2 N at 1.19–1.27 Å
   C (0.000, 0.000, 0.500): 2 N at 1.22 Å
   N (0.162, 0.500, 0.082): 1 C at 1.19 Å, 2 Ru at 2.17 Å
   N (0.203, 0.500, 0.637): 1 C at 1.27 Å, 3 Ru at 2.08–2.14 Å
   N (0.065, 0.000, 0.431): 1 C at 1.22 Å, 1 Ru at 1.89 Å

Crystal structures of RuC4O4 (±6 kJ/mol)

1) Ibam, 136.6 Å³ per formula unit, energy above the lowest 0.0 kJ/mol
   Ru: 4 C at 1.94 Å, 2 Ru at 2.87 Å
   C: 1 O at 1.14 Å, 1 Ru at 1.94 Å
   O: 1 C at 1.14 Å

2) P2_1/c, 135.9 Å³ per formula unit, energy above the lowest 5.0 kJ/mol
   Ru: 4 C at 1.91–1.95 Å, 2 Ru at 2.86 Å
   C: 1 O at 1.14 Å, 1 Ru at 1.91–1.95 Å
   O: 1 C at 1.14 Å

3) Ibam, 136.3 Å³ per formula unit, energy above the lowest 0.0 kJ/mol
   Ru: 4 C at 1.94 Å, 2 Ru at 2.87 Å
   C: 1 O at 1.14 Å, 1 Ru at 1.94 Å
   O: 1 C at 1.14 Å

RRu3C in Pm-3m (No. 221): R = Ce, Dy, Er, Yb and Lu (±0.05 eV/atom)

| compound | a (Å) | volume per formula unit (Å³) | R–Ru distance (Å) | formation energy (eV/atom) |
| --- | --- | --- | --- | --- |
| CeRu3C | 4.146 | 71.3 | 2.93 | -0.246 |
| DyRu3C | 4.125 | 70.2 | 2.92 | -0.204 |
| ErRu3C | 4.113 | 69.6 | 2.91 | -0.229 |
| YbRu3C | 4.102 | 69.0 | 2.90 | -0.098 |
| LuRu3C | 4.095 | 68.7 | 2.90 | -0.252 |

Relaxed crystal structure (±1.2 kcal/mol per atom)

### RuC2N2
Space group P4_2/mnm (No. 136), 10 atoms in the conventional cell
Cell: a = 6.662 Å, c = 2.924 Å
Ru ×2 at 0.0000 0.0000 0.5000; neighbours 2 C at 1.99 Å, 4 N at 2.12 Å
C ×4 at 0.7883 0.2117 0.5000; neighbours 1 N at 1.18 Å, 1 Ru at 1.99 Å
N ×4 at 0.6628 0.3372 0.5000; neighbours 1 C at 1.18 Å, 2 Ru at 2.12 Å
Volume 64.9 Å³ per formula unit, formation energy 59 kcal/mol

### CoRuHC6O6
Space group P2_1/c (No. 14), 120 atoms in the conventional cell
Cell: a = 9.118 Å, b = 11.362 Å, c = 16.272 Å, β = 91.38 °
Co ×4 at 0.2999 0.7228 0.7571; neighbours 1 H at 1.69 Å, 4 C at 1.77–2.00 Å, 1 Co at 2.54 Å, 2 Ru at 2.64–2.66 Å
Co ×4 at 0.2365 0.6081 0.8856; neighbours 1 H at 1.70 Å, 4 C at 1.76–2.07 Å, 1 Co at 2.54 Å, 2 Ru at 2.64–2.66 Å
H ×4 at 0.3557 0.8513 0.9265; neighbours 2 Ru at 1.74–1.79 Å
H ×4 at 0.3830 0.6296 0.8245; neighbours 2 Co at 1.69 Å, 1 Ru at 1.81 Å
Ru ×4 at 0.1812 0.8376 0.8819; neighbours 1 H at 1.74 Å, 3 C at 1.91–1.93 Å, 2 Co at 2.66 Å, 1 Ru at 2.90 Å
Ru ×4 at 0.4750 0.7398 0.8878; neighbours 2 H at 1.79–1.81 Å, 4 C at 1.90–2.10 Å, 2 Co at 2.64 Å, 1 Ru at 2.90 Å
C ×4 at 0.9823 0.8357 0.8383; neighbours 1 O at 1.14 Å, 1 Ru at 1.93 Å
C ×4 at 0.2199 0.9972 0.8504; neighbours 1 O at 1.14 Å, 1 Ru at 1.92 Å
C ×4 at 0.1228 0.8765 0.9904; neighbours 1 O at 1.14 Å, 1 Ru at 1.91 Å
C ×4 at 0.4664 0.8348 0.7769; neighbours 1 O at 1.16 Å, 1 Co at 2.00 Å, 1 Ru at 2.10 Å
C ×4 at 0.3865 0.6392 0.9803; neighbours 1 O at 1.16 Å, 1 Co at 2.07 Å, 1 Ru at 2.07 Å
C ×4 at 0.1359 0.6127 0.7804; neighbours 1 O at 1.16 Å, 2 Co at 1.92–1.99 Å
C ×4 at 0.6081 0.8368 0.9489; neighbours 1 O at 1.14 Å, 1 Ru at 1.90 Å
C ×4 at 0.6366 0.6407 0.8630; neighbours 1 O at 1.14 Å, 1 Ru at 1.90 Å
C ×4 at 0.3798 0.6456 0.6725; neighbours 1 O at 1.14 Å, 1 Co at 1.80 Å
C ×4 at 0.1831 0.8174 0.6996; neighbours 1 O at 1.14 Å, 1 Co at 1.77 Å
C ×4 at 0.2605 0.4506 0.8900; neighbours 1 O at 1.14 Å, 1 Co at 1.80 Å
C ×4 at 0.0790 0.6285 0.9445; neighbours 1 O at 1.15 Å, 1 Co at 1.76 Å
O ×4 at 0.8641 0.8378 0.8140; neighbours 1 C at 1.14 Å
O ×4 at 0.2513 0.0908 0.8336; neighbours 1 C at 1.14 Å
O ×4 at 0.0867 0.8994 0.0551; neighbours 1 C at 1.14 Å
O ×4 at 0.5170 0.9147 0.7433; neighbours 1 C at 1.16 Å
O ×4 at 0.3964 0.6107 0.0487; neighbours 1 C at 1.16 Å
O ×4 at 0.0322 0.5773 0.7459; neighbours 1 C at 1.16 Å
O ×4 at 0.6913 0.8938 0.9842; neighbours 1 C at 1.14 Å
O ×4 at 0.7361 0.5848 0.8483; neighbours 1 C at 1.14 Å
O ×4 at 0.4269 0.6027 0.6156; neighbours 1 C at 1.14 Å
O ×4 at 0.1047 0.8687 0.6571; neighbours 1 C at 1.14 Å
O ×4 at 0.2703 0.3511 0.8947; neighbours 1 C at 1.14 Å
O ×4 at 0.9737 0.6275 0.9817; neighbours 1 C at 1.15 Å
Volume 210.7 Å³ per formula unit, formation energy -231 kcal/mol

Crystal structures of RuC8N6 (±7 meV/atom)

a) P-3m1, 228.5 Å³ per formula unit, energy above the lowest 43 meV/atom; a = 7.356 Å, c = 4.876 Å
   Ru (0.000, 0.000, 0.500): 6 N at 2.02 Å
   C (0.333, 0.667, 0.805): 3 C at 1.40 Å
   C (0.224, 0.776, 0.763): 1 N at 1.16 Å, 1 C at 1.40 Å
   N (0.135, 0.865, 0.718): 1 C at 1.16 Å, 1 Ru at 2.02 Å

b) Pmna, 192.6 Å³ per formula unit, energy above the lowest 0 meV/atom; a = 7.283 Å, b = 5.129 Å, c = 10.314 Å
   Ru (0.000, 0.500, 0.500): 6 N at 2.02 Å
   C (0.500, 0.121, 0.756): 1 N at 1.16 Å, 1 C at 1.40 Å
   C (0.500, 0.929, 0.659): 3 C at 1.40 Å
   C (0.663, 0.815, 0.616): 1 N at 1.16 Å, 1 C at 1.40 Å
   N (0.794, 0.714, 0.576): 1 C at 1.16 Å, 1 Ru at 2.02 Å
   N (0.500, 0.274, 0.839): 1 C at 1.16 Å, 1 Ru at 2.02 Å

Crystal structures of Ca2RuO4 (±1.1 kcal/mol)

1) Cmce, 86.1 Å³ per formula unit, relative energy 0.7 kcal/mol; a = 12.449 Å, b = 5.259 Å, c = 5.260 Å
   Ca (0.153, 0.500, 0.000): 9 O at 2.27–3.02 Å
   Ru (0.000, 0.000, 0.000): 6 O at 1.92–2.05 Å
   O (0.335, 0.000, 0.500): 1 Ru at 2.05 Å, 5 Ca at 2.27–2.63 Å
   O (0.000, 0.184, 0.316): 2 Ru at 1.92 Å, 4 Ca at 2.34–3.02 Å

2) Pbca, 87.1 Å³ per formula unit, relative energy 0.0 kcal/mol; a = 5.343 Å, b = 5.420 Å, c = 12.034 Å
   Ca (0.509, 0.045, 0.151): 8 O at 2.26–3.06 Å
   Ru (0.500, 0.000, 0.500): 6 O at 1.96–2.02 Å
   O (0.696, 0.302, 0.478): 2 Ru at 1.96 Å, 3 Ca at 2.31–2.67 Å
   O (0.444, 0.984, 0.334): 1 Ru at 2.02 Å, 5 Ca at 2.26–3.06 Å

Crystal structures of CaCuRu2P4O14 (±3 kcal/mol)

A) P-1, 250.1 Å³ per formula unit, relative energy 3.4 kcal/mol; a = 4.787 Å, b = 6.907 Å, c = 7.921 Å, α = 92.4 °, β = 90.3 °, γ = 107.0 °
   Ca: 8 O at 2.36–2.61 Å
   Cu: 4 O at 2.18–2.47 Å
   P: 4 O at 1.50–1.61 Å
   Ru: 6 O at 2.01–2.15 Å
   O: 1 to 2 P at 1.50–1.61 Å, 0 to 1 Ru at 2.01–2.15 Å, 0 to 1 Ca at 2.36–2.61 Å, 0 to 1 Cu at 2.18–2.47 Å

B) P1, 269.5 Å³ per formula unit, relative energy 6.6 kcal/mol; a = 4.908 Å, b = 6.533 Å, c = 8.682 Å, α = 91.5 °, β = 93.1 °, γ = 104.0 °
   Ca: 8 O at 2.25–3.15 Å
   Cu: 4 O at 2.00–2.25 Å
   P: 4 O at 1.49–1.60 Å
   Ru: 6 O at 1.99–2.17 Å
   O: 1 to 2 P at 1.49–1.60 Å, 0 to 1 Ru at 1.99–2.17 Å, 0 to 2 Ca at 2.25–3.15 Å, 0 to 1 Cu at 2.00–2.25 Å

C) P1, 263.2 Å³ per formula unit, relative energy 0.0 kcal/mol; a = 4.883 Å, b = 7.025 Å, c = 8.200 Å, α = 93.7 °, β = 93.0 °, γ = 109.9 °
   Ca: 7 O at 2.34–2.66 Å
   Cu: 2 O at 1.91 Å
   P: 4 O at 1.51–1.59 Å
   Ru: 6 O at 2.00–2.15 Å
   O: 1 to 2 P at 1.51–1.59 Å, 0 to 1 Ru at 2.00–2.15 Å, 0 to 1 Ca at 2.34–2.66 Å, 0 to 1 Cu at 1.91 Å